Polymorphs of Mg14SnCO16 (calculated, ±20 kJ/mol)

1) Pmm2, 312.8 Å³ per formula unit, energy above the lowest 0.0 kJ/mol; a = 8.602 Å, b = 8.698 Å, c = 4.181 Å
   Mg: 6 O at 1.97–2.31 Å
   Sn: 6 O at 2.06–2.27 Å
   C: 1 O at 1.34 Å
   O: 4 to 6 Mg at 1.97–2.31 Å, 0 to 2 Sn at 2.06–2.27 Å, 0 to 1 C at 1.34 Å
2) P4/mmm, 309.4 Å³ per formula unit, energy above the lowest 198.4 kJ/mol; a = 8.516 Å, c = 4.266 Å
   Mg: 6 O at 2.02–2.24 Å
   Sn: 6 O at 2.13–2.24 Å
   O: 4 to 6 Mg at 2.02–2.24 Å, 0 to 2 Sn at 2.13–2.24 Å


Polymorphs of Mg14SnNbO16

A) Pm, 319.7 Å³ per formula unit, relative energy 32.0 kJ/mol
   Mg: 6 O at 1.96–2.46 Å
   Nb: 6 O at 2.10–2.24 Å
   Sn: 6 O at 1.97–2.41 Å
   O: 4 to 6 Mg at 1.96–2.46 Å, 0 to 2 Sn at 1.97–2.41 Å, 0 to 2 Nb at 2.10–2.24 Å

B) P1, 318.8 Å³ per formula unit, relative energy 0.0 kJ/mol
   Mg: 6 O at 1.97–2.38 Å
   Nb: 6 O at 2.18–2.22 Å
   Sn: 6 O at 1.97–2.41 Å
   O: 4 to 6 Mg at 1.97–2.38 Å, 0 to 2 Sn at 1.97–2.41 Å, 0 to 2 Nb at 2.18–2.22 Å